Relaxed crystal structures (computed, from a machine-learned potential, ±1.5 kcal/mol per atom)

Ti3Sn2O10
Space group Cmm2 (No. 35), 60 atoms in the conventional cell
Cell: a = 6.557 Å, b = 6.561 Å, c = 15.223 Å
Ti ×2; neighbours 6 O at 1.91–2.00 Å
Ti ×2; neighbours 6 O at 1.94–1.97 Å
Ti ×2; neighbours 6 O at 1.94–1.97 Å
Ti ×2; neighbours 6 O at 1.95–1.97 Å
Ti ×2; neighbours 6 O at 1.94–1.98 Å
Ti ×2; neighbours 6 O at 1.92–2.01 Å
Sn ×2; neighbours 6 O at 2.02–2.07 Å
Sn ×2; neighbours 6 O at 2.04 Å
Sn ×2; neighbours 6 O at 2.02–2.06 Å
Sn ×2; neighbours 6 O at 2.04 Å
O ×4; neighbours 2 Ti at 1.94–1.98 Å, 1 Sn at 2.07 Å
O ×4; neighbours 3 Ti at 1.91–2.01 Å
O ×4; neighbours 1 Ti at 2.00 Å, 2 Sn at 2.02–2.05 Å
O ×4; neighbours 2 Ti at 1.95–1.96 Å, 1 Sn at 2.05 Å
O ×4; neighbours 2 Ti at 1.94–1.97 Å, 1 Sn at 2.05 Å
O ×4; neighbours 2 Ti at 1.96–1.97 Å, 1 Sn at 2.04 Å
O ×4; neighbours 2 Ti at 1.92–1.98 Å, 1 Sn at 2.06 Å
O ×4; neighbours 1 Ti at 1.95 Å, 2 Sn at 2.04 Å
O ×4; neighbours 1 Ti at 1.96 Å, 2 Sn at 2.02–2.05 Å
O ×4; neighbours 2 Ti at 1.94–1.97 Å, 1 Sn at 2.04 Å
Volume 163.7 Å³ per formula unit, formation energy -946 kcal/mol

USb2
Space group P4/nmm (No. 129), 6 atoms in the conventional cell
Cell: a = 4.265 Å, c = 8.769 Å
U ×2; neighbours 9 Sb at 3.11–3.23 Å, 4 U at 4.27 Å
Sb ×2; neighbours 4 Sb at 3.02 Å, 4 U at 3.23 Å
Sb ×2; neighbours 5 U at 3.11–3.16 Å
Volume 79.8 Å³ per formula unit, formation energy -42 kcal/mol

LiLa5Ti8O24
Space group Cm (No. 8), 76 atoms in the conventional cell
Cell: a = 15.488 Å, b = 7.692 Å, c = 8.649 Å, β = 116.34 °
Li ×2; neighbours 3 O at 1.99–2.10 Å
La ×2; neighbours 12 O at 2.49–2.84 Å
La ×2; neighbours 12 O at 2.51–2.92 Å
La ×2; neighbours 12 O at 2.57–2.76 Å
La ×2; neighbours 12 O at 2.50–3.08 Å
La ×2; neighbours 12 O at 2.57–2.92 Å
Ti ×4; neighbours 6 O at 1.83–2.06 Å
Ti ×4; neighbours 6 O at 1.83–2.08 Å
Ti ×4; neighbours 6 O at 1.86–2.01 Å
Ti ×4; neighbours 6 O at 1.87–2.07 Å
O ×4; neighbours 2 Ti at 1.87–1.99 Å, 2 La at 2.57–2.61 Å
O ×4; neighbours 2 Ti at 1.83–1.89 Å, 1 La at 2.55 Å
O ×4; neighbours 2 Ti at 1.86–2.08 Å, 3 La at 2.64–2.78 Å
O ×2; neighbours 2 Ti at 1.91 Å, 2 La at 2.51–2.64 Å
O ×2; neighbours 2 Ti at 1.89 Å, 2 La at 2.71 Å
O ×2; neighbours 2 Ti at 1.89 Å, 2 La at 2.62–2.69 Å
O ×2; neighbours 2 Ti at 1.93 Å, 2 La at 2.50–2.61 Å
O ×4; neighbours 2 Ti at 1.90–2.06 Å, 3 La at 2.59–2.74 Å
O ×4; neighbours 2 Ti at 1.87–1.94 Å, 1 Li at 1.99 Å, 1 La at 2.59 Å
O ×4; neighbours 2 Ti at 1.83–2.01 Å, 2 La at 2.66–2.70 Å
O ×4; neighbours 2 Ti at 1.98–2.06 Å, 4 La at 2.61–2.83 Å
O ×4; neighbours 2 Ti at 2.00–2.07 Å, 4 La at 2.57–2.92 Å
O ×2; neighbours 2 Ti at 1.97 Å, 3 La at 2.50–2.92 Å
O ×2; neighbours 2 Ti at 2.00 Å, 3 La at 2.49–3.08 Å
O ×2; neighbours 2 Ti at 1.98 Å, 3 La at 2.60–2.76 Å
O ×2; neighbours 2 Ti at 1.98 Å, 1 Li at 2.10 Å, 3 La at 2.61–2.92 Å
Volume 461.7 Å³ per formula unit, formation energy -3052 kcal/mol


Relaxed crystal structures (±3 kJ/mol per atom)

NaMgCu6O8
Space group Fm-3m (No. 225), 64 atoms in the conventional cell
Cell: a = 9.076 Å
Na ×4 at 0.5000 0.0000 0.5000; neighbours 8 O at 2.28 Å
Mg ×4 at 0.0000 0.5000 0.0000
Cu ×24 at 0.7500 0.7500 0.5000; neighbours 4 O at 1.88 Å
O ×32 at 0.6448 0.1448 0.3552; neighbours 3 Cu at 1.88 Å, 1 Na at 2.28 Å
Volume 186.9 Å³ per formula unit, formation energy −966 kJ/mol
Same arrangement of atoms: BaCu6InO8, MgCu6PbO8

---

KSbO3
Space group P-1 (No. 2), 10 atoms in the conventional cell
Cell: a = 3.672 Å, b = 6.736 Å, c = 8.210 Å, α = 106.85 °, β = 101.38 °, γ = 91.75 °
K ×2 at 0.1870 0.3113 0.8081; neighbours 6 O at 2.59–3.45 Å
Sb ×2 at 0.6458 0.7489 0.6967; neighbours 5 O at 1.85–2.33 Å
O ×2 at 0.2719 0.3979 0.1434; neighbours 1 Sb at 1.85 Å, 3 K at 2.59–2.63 Å
O ×2 at 0.8408 0.1100 0.2861; neighbours 2 Sb at 2.05 Å, 1 K at 2.71 Å
O ×2 at 0.1951 0.4824 0.5187; neighbours 1 O at 1.45 Å, 2 Sb at 2.18–2.33 Å, 2 K at 2.93–3.45 Å
Volume 94.8 Å³ per formula unit, formation energy −597 kJ/mol

---

Mn2OF3
Space group Imma (No. 74), 24 atoms in the conventional cell
Cell: a = 6.165 Å, b = 6.806 Å, c = 6.712 Å
Mn ×4 at 0.2500 0.2500 0.7500; neighbours 2 O at 1.88 Å, 4 F at 1.99–2.13 Å
Mn ×4 at 0.5000 0.7500 0.7124; neighbours 1 O at 2.03 Å, 5 F at 2.11–2.14 Å
O ×4 at 0.5000 0.2500 0.5905; neighbours 3 Mn at 1.88–2.03 Å
F ×8 at 0.7500 0.5419 0.7500; neighbours 3 Mn at 1.99–2.11 Å
F ×4 at 0.5000 0.7500 0.0310; neighbours 3 Mn at 2.13 Å
Volume 70.4 Å³ per formula unit, formation energy −1526 kJ/mol

---

Tl4AuSe3
Space group I4/m (No. 87), 32 atoms in the conventional cell
Cell: a = 8.316 Å, c = 12.821 Å
Tl ×16 at 0.1422 0.6610 0.3442; neighbours 5 Se at 2.94–3.81 Å
Au ×2 at 0.5000 0.5000 0.5000; neighbours 4 Se at 2.51 Å
Au ×2 at 0.5000 0.5000 0.0000; neighbours 2 Se at 2.44 Å
Se ×4 at 0.5000 0.5000 0.1905; neighbours 1 Au at 2.44 Å, 8 Tl at 3.09–3.81 Å
Se ×8 at 0.3753 0.7750 0.5000; neighbours 1 Au at 2.51 Å, 6 Tl at 2.94–3.66 Å
Volume 221.6 Å³ per formula unit, formation energy −163 kJ/mol